Relaxed crystal structures (computed, ±0.05 eV/atom)

HfTi
Space group P-6m2 (No. 187), 2 atoms in the conventional cell
Cell: a = 3.094 Å, c = 4.845 Å
Hf ×1; neighbours 6 Ti at 3.01 Å, 6 Hf at 3.09 Å
Ti ×1; neighbours 6 Hf at 3.01 Å, 6 Ti at 3.09 Å
Volume 40.2 Å³ per formula unit, formation energy 0.060 eV/atom

---

Zr2Ir
Space group I4/mcm (No. 140), 12 atoms in the conventional cell
Cell: a = 6.477 Å, c = 5.702 Å
Zr ×8; neighbours 4 Ir at 2.79 Å, 11 Zr at 3.14–3.61 Å
Ir ×4; neighbours 8 Zr at 2.79 Å, 2 Ir at 2.85 Å
Volume 59.8 Å³ per formula unit, formation energy -0.660 eV/atom